## Crystal structures (computed, from a machine-learned potential, ±0.05 eV per atom)

Li5Fe8B8O24
Space group P1 (No. 1), 45 atoms in the conventional cell
Cell: a = 5.190 Å, b = 8.910 Å, c = 9.893 Å, α = 89.85 °, β = 88.75 °, γ = 89.64 °
Li ×1; neighbours 4 O at 1.89–2.12 Å
Li ×1; neighbours 4 O at 1.85–2.12 Å
Li ×1; neighbours 4 O at 1.89–2.02 Å
Li ×1; neighbours 4 O at 1.88–2.01 Å
Li ×1; neighbours 4 O at 1.93–2.14 Å
Fe ×1; neighbours 5 O at 1.92–2.21 Å
Fe ×1; neighbours 5 O at 1.87–2.15 Å
Fe ×1; neighbours 5 O at 1.92–2.17 Å
Fe ×1; neighbours 5 O at 1.87–2.05 Å
Fe ×1; neighbours 5 O at 1.88–2.08 Å
Fe ×1; neighbours 5 O at 1.98–2.17 Å
Fe ×1; neighbours 5 O at 1.95–2.13 Å
Fe ×1; neighbours 5 O at 1.98–2.17 Å
B ×1; neighbours 3 O at 1.36–1.41 Å
B ×1; neighbours 3 O at 1.34–1.40 Å
B ×1; neighbours 3 O at 1.37–1.39 Å
B ×1; neighbours 3 O at 1.35–1.41 Å
B ×1; neighbours 3 O at 1.36–1.39 Å
B ×1; neighbours 3 O at 1.36–1.39 Å
B ×1; neighbours 3 O at 1.36–1.39 Å
B ×1; neighbours 3 O at 1.37 Å
O ×1; neighbours 1 B at 1.36 Å, 2 Li at 1.93–2.12 Å, 1 Fe at 1.98 Å
O ×1; neighbours 1 B at 1.38 Å, 1 Li at 1.98 Å, 2 Fe at 2.06–2.21 Å
O ×1; neighbours 1 B at 1.37 Å, 2 Li at 1.89–2.12 Å, 1 Fe at 1.98 Å
O ×1; neighbours 1 B at 1.38 Å, 2 Fe at 1.90–2.18 Å
O ×1; neighbours 1 B at 1.38 Å, 2 Fe at 1.94–2.17 Å
O ×1; neighbours 1 B at 1.41 Å, 1 Li at 1.95 Å, 2 Fe at 2.03–2.08 Å
O ×1; neighbours 1 B at 1.41 Å, 2 Fe at 2.00–2.15 Å, 1 Li at 2.14 Å
O ×1; neighbours 1 B at 1.38 Å, 1 Li at 2.01 Å, 2 Fe at 2.03–2.15 Å
O ×1; neighbours 1 B at 1.34 Å, 1 Fe at 1.88 Å, 1 Li at 2.02 Å
O ×1; neighbours 1 B at 1.40 Å, 2 Fe at 1.94–2.01 Å
O ×1; neighbours 1 B at 1.39 Å, 1 Li at 1.98 Å, 2 Fe at 2.05–2.08 Å
O ×1; neighbours 1 B at 1.36 Å, 1 Li at 1.88 Å, 1 Fe at 1.92 Å
O ×1; neighbours 1 B at 1.35 Å, 1 Li at 1.89 Å, 1 Fe at 1.95 Å
O ×1; neighbours 1 B at 1.39 Å, 1 Li at 1.94 Å, 2 Fe at 2.08–2.10 Å
O ×1; neighbours 1 B at 1.37 Å, 2 Fe at 1.97–2.01 Å
O ×1; neighbours 1 B at 1.36 Å, 1 Fe at 1.87 Å, 1 Li at 2.01 Å
O ×1; neighbours 1 B at 1.38 Å, 1 Li at 1.98 Å, 2 Fe at 2.04–2.13 Å
O ×1; neighbours 1 B at 1.37 Å, 2 Fe at 1.92–2.12 Å
O ×1; neighbours 1 B at 1.39 Å, 1 Li at 1.93 Å, 2 Fe at 2.02–2.17 Å
O ×1; neighbours 1 B at 1.37 Å, 2 Fe at 1.92–2.10 Å
O ×1; neighbours 1 B at 1.39 Å, 1 Li at 1.95 Å, 2 Fe at 2.01–2.17 Å
O ×1; neighbours 1 B at 1.36 Å, 1 Li at 1.85 Å, 1 Fe at 1.92 Å
O ×1; neighbours 1 B at 1.38 Å, 1 Li at 1.93 Å, 2 Fe at 2.06–2.17 Å
O ×1; neighbours 1 B at 1.37 Å, 1 Fe at 1.87 Å, 1 Li at 2.00 Å
Volume 457.4 Å³ per formula unit, formation energy -99.22 eV per formula unit

Er2IrZn
Space group Fm-3m (No. 225), 16 atoms in the conventional cell
Cell: a = 6.842 Å
Er ×8; neighbours 4 Zn at 2.96 Å, 4 Ir at 2.96 Å, 6 Er at 3.42 Å
Zn ×4; neighbours 8 Er at 2.96 Å
Ir ×4; neighbours 8 Er at 2.96 Å
Volume 80.1 Å³ per formula unit, formation energy -2.59 eV per formula unit

Li2Fe2SiO6
Space group C222 (No. 21), 22 atoms in the conventional cell
Cell: a = 5.260 Å, b = 9.539 Å, c = 5.971 Å
Li ×4; neighbours 4 O at 2.00–2.05 Å
Fe ×4; neighbours 4 O at 1.84–1.86 Å
Si ×2; neighbours 4 O at 1.62 Å
O ×4; neighbours 2 Fe at 1.84 Å, 2 Li at 2.05 Å
O ×8; neighbours 1 Si at 1.62 Å, 1 Fe at 1.86 Å, 1 Li at 2.00 Å
Volume 149.8 Å³ per formula unit, formation energy -24.53 eV per formula unit